## Relaxed crystal structure (calculated, machine-learned potential, ±0.03 eV/atom)

NaLi2FeCPO7
Space group P1 (No. 1), 52 atoms in the conventional cell
Cell: a = 6.444 Å, b = 8.497 Å, c = 10.057 Å, α = 94.38 °, β = 91.19 °, γ = 90.54 °
Na ×1 at 0.2383 0.0818 0.1233
Na ×1 at 0.0086 0.2594 0.8613
Na ×1 at 0.4849 0.2507 0.8760
Na ×1 at 0.5095 0.7386 0.6233
Li ×1 at 0.2482 0.1078 0.5879
Li ×1 at 0.0052 0.2726 0.3742
Li ×1 at 0.4510 0.2986 0.3806
Li ×1 at 0.5538 0.7099 0.1221
Li ×1 at 0.9920 0.7267 0.1338
Li ×1 at 0.9837 0.7268 0.6321
Li ×1 at 0.7501 0.9031 0.3841
Li ×1 at 0.7544 0.8966 0.8963
Fe ×1 at 0.7685 0.3392 0.1132
Fe ×1 at 0.7433 0.3373 0.6042
Fe ×1 at 0.2319 0.6690 0.3902
Fe ×1 at 0.2545 0.6624 0.8963
P ×1 at 0.2617 0.4198 0.1490
P ×1 at 0.2415 0.4138 0.6340
P ×1 at 0.7445 0.5920 0.3562
P ×1 at 0.7583 0.5884 0.8673
C ×1 at 0.7660 0.0381 0.1530
C ×1 at 0.7553 0.0371 0.6550
C ×1 at 0.2353 0.9678 0.3610
C ×1 at 0.2409 0.9437 0.8217
O ×1 at 0.2482 0.1169 0.3494
O ×1 at 0.2424 0.0800 0.7767
O ×1 at 0.7596 0.0749 0.0308
O ×1 at 0.7489 0.0595 0.5307
O ×1 at 0.7998 0.1492 0.2455
O ×1 at 0.7396 0.1589 0.7393
O ×1 at 0.0797 0.3244 0.0820
O ×1 at 0.4541 0.3172 0.1210
O ×1 at 0.0547 0.3063 0.5862
O ×1 at 0.4300 0.3162 0.5835
O ×1 at 0.2299 0.4370 0.3015
O ×1 at 0.7318 0.4284 0.4098
O ×1 at 0.2510 0.4375 0.7870
O ×1 at 0.7419 0.4291 0.9248
O ×1 at 0.2827 0.5842 0.0974
O ×1 at 0.7786 0.5725 0.2039
O ×1 at 0.2330 0.5713 0.5739
O ×1 at 0.7751 0.5650 0.7143
O ×1 at 0.5481 0.6899 0.3823
O ×1 at 0.9191 0.6967 0.4236
O ×1 at 0.5712 0.6944 0.9060
O ×1 at 0.9437 0.6874 0.9296
O ×1 at 0.1999 0.8695 0.2586
O ×1 at 0.2235 0.8177 0.7422
O ×1 at 0.2579 0.9134 0.4758
O ×1 at 0.2602 0.9251 0.9464
O ×1 at 0.7391 0.8954 0.1827
O ×1 at 0.7751 0.9004 0.6988
Volume 137.2 Å³ per formula unit, formation energy -2.203 eV/atom